## Crystal structures (calculated, ±0.7 kcal/mol per atom)

### Li2MnO2F
Space group P1 (No. 1), 24 atoms in the conventional cell
Cell: a = 5.038 Å, b = 5.069 Å, c = 9.583 Å, α = 80.58 °, β = 86.18 °, γ = 60.78 °
Li ×1; neighbours 2 F at 1.99–2.06 Å, 4 O at 2.01–2.28 Å
Li ×1; neighbours 4 O at 2.03–2.32 Å, 2 F at 2.10–2.20 Å
Li ×1; neighbours 2 O at 1.98 Å, 4 F at 2.04–2.13 Å
Li ×1; neighbours 2 F at 1.98–2.05 Å, 4 O at 2.02–2.26 Å
Li ×1; neighbours 4 O at 2.00–2.18 Å, 2 F at 2.15–2.19 Å
Li ×1; neighbours 4 O at 2.02–2.22 Å, 2 F at 2.08 Å
Li ×1; neighbours 4 F at 2.04–2.09 Å, 2 O at 2.09–2.13 Å
Li ×1; neighbours 2 F at 2.02–2.09 Å, 4 O at 2.05–2.18 Å
Mn ×1; neighbours 6 O at 2.11–2.17 Å
Mn ×1; neighbours 2 O at 1.81 Å, 4 F at 2.02–2.17 Å
Mn ×1; neighbours 6 O at 1.89–1.94 Å
Mn ×1; neighbours 6 O at 1.93–2.16 Å
O ×1; neighbours 3 Mn at 1.93–2.11 Å, 3 Li at 2.08–2.32 Å
O ×1; neighbours 1 Mn at 1.82 Å, 5 Li at 1.98–2.09 Å
O ×1; neighbours 3 Mn at 1.89–2.15 Å, 3 Li at 2.00–2.18 Å
O ×1; neighbours 3 Mn at 1.93–2.17 Å, 3 Li at 2.16–2.20 Å
O ×1; neighbours 1 Mn at 1.81 Å, 5 Li at 1.99–2.13 Å
O ×1; neighbours 3 Mn at 1.89–2.16 Å, 3 Li at 2.03–2.13 Å
O ×1; neighbours 3 Mn at 1.94–2.13 Å, 3 Li at 2.06–2.28 Å
O ×1; neighbours 3 Mn at 1.94–2.17 Å, 3 Li at 2.07–2.22 Å
F ×1; neighbours 5 Li at 1.98–2.10 Å, 1 Mn at 2.17 Å
F ×1; neighbours 1 Mn at 2.02 Å, 5 Li at 2.04–2.19 Å
F ×1; neighbours 5 Li at 1.99–2.15 Å, 1 Mn at 2.17 Å
F ×1; neighbours 1 Mn at 2.03 Å, 5 Li at 2.04–2.20 Å
Volume 52.7 Å³ per formula unit, formation energy -337 kcal/mol

### LiMn2O2F3
Space group C2/c (No. 15), 32 atoms in the conventional cell
Cell: a = 10.001 Å, b = 5.320 Å, c = 7.001 Å, β = 113.07 °
Li ×4; neighbours 4 F at 1.99 Å, 2 O at 2.24 Å
Mn ×8; neighbours 3 F at 1.89–2.20 Å, 3 O at 1.89–1.93 Å, 1 Mn at 2.66 Å
O ×8; neighbours 3 Mn at 1.89–1.93 Å, 1 Li at 2.24 Å
F ×4; neighbours 2 Li at 1.99 Å, 2 Mn at 2.20 Å
F ×8; neighbours 2 Mn at 1.89–2.13 Å, 1 Li at 1.99 Å
Volume 85.7 Å³ per formula unit, formation energy -467 kcal/mol

### Li6MnO2F4
Space group P2_1/c (No. 14), 26 atoms in the conventional cell
Cell: a = 5.469 Å, b = 8.200 Å, c = 6.877 Å, β = 108.87 °
Li ×4; neighbours 1 O at 1.85 Å, 3 F at 1.87–1.89 Å
Li ×4; neighbours 1 O at 1.86 Å, 3 F at 1.90–1.95 Å
Li ×4; neighbours 2 O at 1.90 Å, 2 F at 1.91–1.99 Å
Mn ×2; neighbours 2 O at 1.97 Å, 4 F at 2.35–2.41 Å
O ×4; neighbours 4 Li at 1.85–1.90 Å, 1 Mn at 1.97 Å
F ×4; neighbours 4 Li at 1.89–1.95 Å, 1 Mn at 2.41 Å
F ×4; neighbours 4 Li at 1.87–1.99 Å, 1 Mn at 2.35 Å
Volume 145.9 Å³ per formula unit, formation energy -790 kcal/mol